# Lowest-energy products of mixtures of solids, 0 K (computed, machine-learned potential)

NbCl5 + CsCl -> CsNbCl6
Formation energies (kcal/mol): NbCl5 −194; CsCl −106; CsNbCl6 −315.
ΔE = 1×(−315) − 1×(−194) − 1×(−106) = −15 ± 1.3 kcal/mol

NiO + ZrO2: no products of lower energy found

RbCl + Sr: no products of lower energy found

Ho2O3 + Tc2O7: no products of lower energy found

ScF3 + SnF2: no products of lower energy found

MoCl4 + HCl: no products of lower energy found

TiS2 + Ga2S3: no products of lower energy found

BiI3 + Pt: no products of lower energy found

AcBr3 + RhBr3: no products of lower energy found

3 PdS2 + 4 Lu -> 3 Pd + 2 Lu2S3
Formation energies (kcal/mol): PdS2 −22.5; Lu 0.0; Pd 0.0; Lu2S3 −269.6.
ΔE = 3×(0.0) + 2×(−269.6) − 3×(−22.5) − 4×(0.0) ≈ −472 ± 10 kcal/mol

---

KI + LuI3: no products of lower energy found
AlI3 + 4 Pt → Pt3Al + PtI3   -13 ± 15 kJ/mol
2 CoO + 3 K → Co + K3CoO2   -259 ± 13 kJ/mol

---

LaBr3 + Ti: no products of lower energy found

2 CoF3 + 3 Mg ⟶ 2 Co + 3 MgF2
Formation energies (eV): CoF3 -8.161; Mg 0.000; Co 0.000; MgF2 -11.684.
ΔE = 2×(0.000) + 3×(-11.684) − 2×(-8.161) − 3×(0.000) ≈ -18.73 ± 0.2 eV

YI3 + TmI3: no products of lower energy found

As2O3 + Au: no products of lower energy found

FeF3 + Re: no products of lower energy found

2 XeF6 + 3 Tc ⟶ 2 Xe + 3 TcF4
Formation energies (eV): XeF6 -3.475; Tc 0.000; Xe 0.000; TcF4 -10.170.
ΔE = 2×(0.000) + 3×(-10.170) − 2×(-3.475) − 3×(0.000) ≈ -23.56 ± 0.3 eV